Crystal structures (computed, ±0.7 kcal/mol per atom)

### Li4Cr3Ti5O16
Space group Cm (No. 8), 56 atoms in the conventional cell
Cell: a = 10.081 Å, b = 5.812 Å, c = 9.408 Å, β = 90.17 °
Li ×2 at 0.6645 0.0000 0.1049; neighbours 4 O at 1.94 Å
Li ×2 at 0.9983 0.0000 0.0076; neighbours 4 O at 1.74–1.97 Å
Li ×2 at 0.9980 0.0000 0.5049; neighbours 4 O at 1.75–1.95 Å
Li ×2 at 0.8342 0.5000 0.6009; neighbours 4 O at 1.92–1.96 Å
Ti ×2 at 0.6725 0.5000 0.2781; neighbours 6 O at 1.90–2.08 Å
Ti ×4 at 0.5890 0.2438 0.7823; neighbours 6 O at 1.92–2.08 Å, 1 Ti at 2.83 Å
Ti ×2 at 0.6681 0.0000 0.5035; neighbours 6 O at 1.90–2.08 Å
Ti ×2 at 0.8398 0.5000 0.0080; neighbours 6 O at 1.91–2.09 Å
Cr ×2 at 0.8301 0.0000 0.7881; neighbours 6 O at 1.93–2.03 Å
Cr ×4 at 0.9142 0.7436 0.2875; neighbours 6 O at 1.94–2.03 Å
O ×4 at 0.5842 0.2494 0.4034; neighbours 2 Ti at 1.92–2.08 Å, 1 Li at 1.95 Å, 1 Cr at 2.03 Å
O ×2 at 0.5195 0.0000 0.6561; neighbours 1 Li at 1.94 Å, 3 Ti at 1.98–2.08 Å
O ×2 at 0.6663 0.0000 0.8989; neighbours 1 Li at 1.94 Å, 2 Ti at 1.95 Å, 1 Cr at 1.95 Å
O ×2 at 0.9984 0.0000 0.6908; neighbours 1 Li at 1.75 Å, 1 Cr at 1.93 Å, 2 Ti at 1.95 Å
O ×2 at 0.5002 0.5000 0.1927; neighbours 1 Li at 1.74 Å, 1 Ti at 1.91 Å, 2 Cr at 1.94 Å
O ×4 at 0.7399 0.2218 0.6593; neighbours 2 Ti at 1.92–2.08 Å, 1 Li at 1.96 Å, 1 Cr at 1.99 Å
O ×2 at 0.6681 0.5000 0.9047; neighbours 1 Li at 1.97 Å, 3 Ti at 1.98–2.04 Å
O ×2 at 0.8324 0.0000 0.4050; neighbours 1 Ti at 1.90 Å, 1 Li at 1.91 Å, 2 Cr at 2.03 Å
O ×4 at 0.7569 0.7207 0.1594; neighbours 2 Ti at 1.90–2.09 Å, 1 Li at 1.94 Å, 1 Cr at 1.99 Å
O ×2 at 0.8275 0.5000 0.3965; neighbours 1 Ti at 1.92 Å, 1 Li at 1.92 Å, 2 Cr at 1.96 Å
O ×4 at 0.9180 0.7487 0.9046; neighbours 2 Ti at 1.91–2.08 Å, 1 Li at 1.93 Å, 1 Cr at 2.03 Å
O ×2 at 0.9780 0.5000 0.1582; neighbours 1 Li at 1.95 Å, 2 Cr at 1.98 Å, 1 Ti at 1.98 Å
Volume 275.6 Å³ per formula unit, formation energy -1839 kcal/mol

### RhC3N6Cl3
Space group P2_1/c (No. 14), 52 atoms in the conventional cell
Cell: a = 7.683 Å, b = 8.930 Å, c = 15.325 Å, β = 105.29 °
Rh ×4 at 0.7773 0.3239 0.9768; neighbours 2 N at 1.62–2.36 Å, 3 Cl at 2.26–2.31 Å
C ×4 at 0.7118 0.9958 0.8472; neighbours 1 N at 1.15 Å, 1 C at 1.45 Å
C ×4 at 0.6971 0.8507 0.8039; neighbours 1 N at 1.27 Å, 2 C at 1.44 Å
C ×4 at 0.8512 0.7931 0.7774; neighbours 1 N at 1.16 Å, 1 C at 1.44 Å
N ×4 at 0.7229 0.1099 0.8832; neighbours 1 C at 1.15 Å, 1 Rh at 2.36 Å
N ×4 at 0.9752 0.7440 0.7579; neighbours 1 C at 1.16 Å
N ×4 at 0.7376 0.0726 0.0899; neighbours 1 N at 1.10 Å
N ×4 at 0.5524 0.7241 0.2917; neighbours 1 C at 1.27 Å
N ×4 at 0.8156 0.4337 0.0643; neighbours 1 Rh at 1.62 Å
N ×4 at 0.7024 0.9996 0.1403; neighbours 1 N at 1.10 Å
Cl ×4 at 0.4664 0.3252 0.9389; neighbours 1 Rh at 2.30 Å
Cl ×4 at 0.7851 0.4609 0.8538; neighbours 1 Rh at 2.26 Å
Cl ×4 at 0.0677 0.2370 0.9926; neighbours 1 Rh at 2.31 Å
Volume 253.5 Å³ per formula unit, formation energy 170 kcal/mol